Polymorphs of Pd2CdHg (computed, ±3 kJ/mol)

A) Fm-3m, 66.3 Å³ per formula unit, relative energy 0.0 kJ/mol
   Cd: 8 Pd at 2.78 Å, 6 Hg at 3.21 Å
   Hg: 8 Pd at 2.78 Å, 6 Cd at 3.21 Å
   Pd: 4 Cd at 2.78 Å, 4 Hg at 2.78 Å, 6 Pd at 3.21 Å
B) Cm, 67.1 Å³ per formula unit, relative energy 25.9 kJ/mol
   Cd: 7 Pd at 2.78 Å, 2 Cd at 3.01 Å, 4 Hg at 3.07–3.38 Å
   Hg: 7 Pd at 2.78 Å, 2 Hg at 3.01 Å, 4 Cd at 3.07–3.38 Å
   Pd: 4 Hg at 2.78 Å, 3 Cd at 2.79 Å, 5 Pd at 2.91–3.26 Å
   Pd: 4 Cd at 2.78 Å, 3 Hg at 2.79 Å, 5 Pd at 2.91–3.26 Å


Polymorphs of HgPtO2 (±0.6 kcal/mol)

A) R-3m, 63.0 Å³ per formula unit, energy above the lowest 0.0 kcal/mol; a = 3.094 Å, c = 22.787 Å
   Hg (0.333, 0.667, 0.667): 6 Hg at 3.09 Å
   Pt (0.000, 0.000, 0.500): 6 O at 2.03 Å
   O (0.333, 0.667, 0.543): 3 Pt at 2.03 Å
B) C2/m, 62.1 Å³ per formula unit, energy above the lowest 0.2 kcal/mol; a = 5.381 Å, b = 3.092 Å, c = 7.458 Å, β = 90.0 °
   Hg (0.000, 0.500, 0.000): 6 Hg at 3.09 Å
   Pt (0.500, 0.500, 0.500): 6 O at 2.03 Å
   O (0.667, 0.000, 0.370): 3 Pt at 2.03 Å